## Crystal structures (computed, from a machine-learned potential, ±0.07 eV per atom)

### AgH2CNS2
Space group I-42d (No. 122), 56 atoms in the conventional cell
Cell: a = 7.952 Å, c = 12.087 Å
Ag ×8 at 0.5000 0.0000 0.4025; neighbours 4 S at 2.60–2.68 Å
H ×16 at 0.8982 0.6560 0.0876; neighbours 1 N at 1.02 Å
C ×8 at 0.1292 0.7500 0.1250; neighbours 1 N at 1.32 Å, 2 S at 1.72 Å
S ×16 at 0.2342 0.6017 0.0472; neighbours 1 C at 1.72 Å, 2 Ag at 2.60–2.68 Å
N ×8 at 0.9637 0.7500 0.1250; neighbours 2 H at 1.02 Å, 1 C at 1.32 Å
Volume 95.5 Å³ per formula unit, formation energy -0.54 eV per formula unit

---

### Ag2UH2CP2O8
Space group P2_1/c (No. 14), 64 atoms in the conventional cell
Cell: a = 7.929 Å, b = 12.546 Å, c = 10.737 Å, β = 130.91 °
U ×4 at 0.3027 0.8338 0.6101; neighbours 7 O at 1.79–2.49 Å
Ag ×4 at 0.3336 0.5674 0.4958; neighbours 4 O at 2.20–2.66 Å
Ag ×4 at 0.7404 0.4908 0.1912; neighbours 5 O at 2.28–2.55 Å
P ×4 at 0.7277 0.6247 0.8936; neighbours 3 O at 1.52–1.54 Å, 1 C at 1.80 Å
P ×4 at 0.8694 0.8462 0.9958; neighbours 3 O at 1.51–1.54 Å, 1 C at 1.80 Å
H ×4 at 0.9162 0.7037 0.1617; neighbours 1 C at 1.09 Å
H ×4 at 0.6321 0.7430 0.0151; neighbours 1 C at 1.09 Å
C ×4 at 0.7821 0.7267 0.0334; neighbours 2 H at 1.09 Å, 2 P at 1.80 Å
O ×4 at 0.3145 0.8146 0.4503; neighbours 1 U at 1.79 Å, 1 Ag at 2.55 Å
O ×4 at 0.2949 0.8603 0.7709; neighbours 1 U at 1.80 Å, 1 Ag at 2.40 Å
O ×4 at 0.5335 0.6687 0.7226; neighbours 1 P at 1.53 Å, 1 Ag at 2.24 Å, 1 U at 2.49 Å
O ×4 at 0.9394 0.6096 0.9201; neighbours 1 P at 1.52 Å, 1 U at 2.29 Å
O ×4 at 0.6603 0.5202 0.9267; neighbours 1 P at 1.54 Å, 1 U at 2.42 Å, 2 Ag at 2.50–2.54 Å
O ×4 at 0.0854 0.8186 0.0318; neighbours 1 P at 1.53 Å, 1 U at 2.33 Å, 1 Ag at 2.66 Å
O ×4 at 0.9024 0.9336 0.1071; neighbours 1 P at 1.51 Å, 2 Ag at 2.20–2.28 Å
O ×4 at 0.6847 0.8750 0.8124; neighbours 1 P at 1.54 Å, 1 Ag at 2.34 Å, 1 U at 2.35 Å
Volume 201.8 Å³ per formula unit, formation energy -29.22 eV per formula unit

---

### AgTbH2C2SO9
Space group C2/m (No. 12), 64 atoms in the conventional cell
Cell: a = 13.588 Å, b = 6.881 Å, c = 9.076 Å, β = 116.22 °
Tb ×4 at 0.7558 0.0000 0.7359; neighbours 8 O at 2.29–2.45 Å
Ag ×4 at 0.9177 0.0000 0.3279; neighbours 4 O at 2.27–2.56 Å
H ×4 at 0.6927 0.0000 0.0162; neighbours 1 O at 0.96 Å
H ×4 at 0.5821 0.0000 0.8562; neighbours 1 O at 0.97 Å
C ×4 at 0.9814 0.0000 0.0684; neighbours 2 O at 1.25 Å, 1 C at 1.53 Å
C ×4 at 0.0000 0.3896 0.5000; neighbours 2 O at 1.25 Å, 1 C at 1.52 Å
S ×4 at 0.6721 0.0000 0.2975; neighbours 4 O at 1.45–1.48 Å
O ×4 at 0.6616 0.0000 0.8979; neighbours 2 H at 0.96 Å, 1 Tb at 2.34 Å
O ×4 at 0.5575 0.0000 0.2630; neighbours 1 S at 1.45 Å
O ×8 at 0.6991 0.8284 0.2235; neighbours 1 S at 1.48 Å, 1 Tb at 2.33 Å
O ×4 at 0.7439 0.0000 0.4759; neighbours 1 S at 1.48 Å, 1 Tb at 2.29 Å
O ×8 at 0.5890 0.8084 0.5889; neighbours 1 C at 1.25 Å, 1 Ag at 2.27 Å, 1 Tb at 2.45 Å
O ×4 at 0.5545 0.5000 0.2137; neighbours 1 C at 1.25 Å, 1 Tb at 2.41 Å, 1 Ag at 2.50 Å
O ×4 at 0.8802 0.0000 0.0254; neighbours 1 C at 1.25 Å, 1 Tb at 2.42 Å, 1 Ag at 2.56 Å
Volume 190.3 Å³ per formula unit, formation energy -27.57 eV per formula unit

---

### KAg3MnC6N6
Space group P312 (No. 149), 17 atoms in the conventional cell
Cell: a = 6.774 Å, c = 8.264 Å
K ×1 at 0.3333 0.6667 0.0000; neighbours 6 N at 2.87 Å
Mn ×1 at 0.6667 0.3333 0.0000; neighbours 6 N at 2.22 Å
Ag ×3 at 0.6770 0.8385 0.5000; neighbours 2 C at 2.05 Å, 4 Ag at 3.28–3.49 Å
C ×6 at 0.6714 0.6849 0.2845; neighbours 1 N at 1.16 Å, 1 Ag at 2.05 Å
N ×6 at 0.6634 0.0719 0.8355; neighbours 1 C at 1.16 Å, 1 Mn at 2.22 Å, 1 K at 2.87 Å
Volume 328.5 Å³ per formula unit, formation energy 2.33 eV per formula unit

---

### K2NaAg3C6N6
Space group P-31m (No. 162), 18 atoms in the conventional cell
Cell: a = 6.905 Å, c = 8.655 Å
K ×2 at 0.3333 0.6667 0.5000; neighbours 6 N at 2.84 Å
Na ×1 at 0.0000 0.0000 0.5000; neighbours 6 N at 2.49 Å
Ag ×3 at 0.0000 0.5000 0.0000; neighbours 2 C at 2.06 Å, 4 Ag at 3.45 Å
C ×6 at 0.6350 0.0000 0.7884; neighbours 1 N at 1.17 Å, 1 Ag at 2.06 Å
N ×6 at 0.7051 0.0000 0.6658; neighbours 1 C at 1.17 Å, 1 Na at 2.49 Å, 2 K at 2.84 Å
Volume 357.4 Å³ per formula unit, formation energy -0.64 eV per formula unit

---

### K2AgC3N3S3
Space group P2_1/c (No. 14), 96 atoms in the conventional cell
Cell: a = 9.748 Å, b = 19.955 Å, c = 12.351 Å, β = 124.51 °
K ×4 at 0.9924 0.8920 0.6251; neighbours 4 N at 2.72–2.94 Å, 4 S at 3.26–3.98 Å
K ×4 at 0.4663 0.0980 0.1100; neighbours 3 N at 2.78–2.87 Å, 4 S at 3.30–3.38 Å
K ×4 at 0.2990 0.7651 0.5458; neighbours 5 N at 2.84–2.92 Å, 2 S at 3.36–3.38 Å
K ×4 at 0.8030 0.7192 0.7905; neighbours 5 N at 2.82–3.02 Å, 2 S at 3.29–3.31 Å
Ag ×4 at 0.9926 0.9515 0.1180; neighbours 4 S at 2.58–2.73 Å
Ag ×4 at 0.5158 0.4278 0.0999; neighbours 4 S at 2.50–2.69 Å
C ×4 at 0.0263 0.1285 0.1321; neighbours 1 N at 1.17 Å, 1 S at 1.66 Å
C ×4 at 0.4515 0.6137 0.6217; neighbours 1 N at 1.18 Å, 1 S at 1.65 Å
C ×4 at 0.1851 0.4524 0.2235; neighbours 1 N at 1.17 Å, 1 S at 1.66 Å
C ×4 at 0.9559 0.2178 0.8593; neighbours 1 N at 1.17 Å, 1 S at 1.65 Å
C ×4 at 0.4251 0.2282 0.5850; neighbours 1 N at 1.17 Å, 1 S at 1.66 Å
C ×4 at 0.7207 0.4358 0.9533; neighbours 1 N at 1.17 Å, 1 S at 1.66 Å
S ×4 at 0.3843 0.1774 0.4638; neighbours 1 C at 1.66 Å, 1 Ag at 2.54 Å, 3 K at 3.31–3.47 Å
S ×4 at 0.7669 0.5009 0.6482; neighbours 1 C at 1.66 Å, 1 Ag at 2.61 Å, 3 K at 3.26–3.34 Å
S ×4 at 0.0847 0.8412 0.2493; neighbours 1 C at 1.65 Å, 1 Ag at 2.58 Å, 2 K at 3.29–3.38 Å
S ×4 at 0.7296 0.0132 0.5629; neighbours 1 C at 1.66 Å, 2 Ag at 2.65–2.69 Å, 1 K at 3.28 Å
S ×4 at 0.6318 0.4443 0.3373; neighbours 1 C at 1.65 Å, 1 Ag at 2.50 Å, 1 K at 3.38 Å
S ×4 at 0.1472 0.4311 0.6348; neighbours 1 C at 1.66 Å, 2 Ag at 2.64–2.73 Å, 2 K at 3.34–3.98 Å
N ×4 at 0.0166 0.7401 0.0645; neighbours 1 C at 1.17 Å, 3 K at 2.79–2.89 Å
N ×4 at 0.9459 0.1709 0.1360; neighbours 1 C at 1.17 Å, 3 K at 2.86–3.02 Å
N ×4 at 0.1509 0.4188 0.1337; neighbours 1 C at 1.17 Å, 2 K at 2.72–2.86 Å
N ×4 at 0.2836 0.8988 0.6224; neighbours 1 C at 1.17 Å, 3 K at 2.78–2.86 Å
N ×4 at 0.5067 0.6545 0.5879; neighbours 1 C at 1.18 Å, 3 K at 2.84 Å
N ×4 at 0.5481 0.7357 0.3299; neighbours 1 C at 1.17 Å, 3 K at 2.87–2.93 Å
Volume 247.5 Å³ per formula unit, formation energy -3.28 eV per formula unit

---

### KAgCO3
Space group Cmce (No. 64), 48 atoms in the conventional cell
Cell: a = 20.653 Å, b = 5.778 Å, c = 5.780 Å
K ×8 at 0.3188 0.0000 0.5000; neighbours 9 O at 2.64–2.90 Å
Ag ×8 at 0.0000 0.1680 0.6668; neighbours 2 O at 2.07 Å
C ×8 at 0.3705 0.0000 0.0000; neighbours 3 O at 1.27–1.30 Å
O ×8 at 0.1910 0.0000 0.5000; neighbours 1 C at 1.27 Å, 5 K at 2.64–2.90 Å
O ×16 at 0.4003 0.8603 0.1394; neighbours 1 C at 1.30 Å, 1 Ag at 2.07 Å, 2 K at 2.80 Å
Volume 86.2 Å³ per formula unit, formation energy -8.72 eV per formula unit

---

### LiAgC2
Space group P-6m2 (No. 187), 4 atoms in the conventional cell
Cell: a = 3.755 Å, c = 5.338 Å
Li ×1 at 0.0000 0.0000 0.5000; neighbours 6 C at 2.26 Å
Ag ×1 at 0.6667 0.3333 0.0000; neighbours 2 C at 2.05 Å
C ×2 at 0.6667 0.3333 0.6162; neighbours 1 C at 1.24 Å, 1 Ag at 2.05 Å, 3 Li at 2.26 Å
Volume 65.2 Å³ per formula unit, formation energy 1.37 eV per formula unit